# Relaxed crystal structure (calculated, ±0.05 eV/atom)

AlH3O3
Space group P-1 (No. 2), 28 atoms in the conventional cell
Cell: a = 4.963 Å, b = 5.310 Å, c = 7.851 Å, α = 80.57 °, β = 85.62 °, γ = 83.57 °
Al ×2 at 0.0214 0.6555 0.3305; neighbours 6 O at 1.87–1.92 Å
Al ×2 at 0.5195 0.8284 0.1634; neighbours 6 O at 1.89–1.91 Å
H ×2 at 0.8645 0.8764 0.9207; neighbours 1 O at 0.97 Å
H ×2 at 0.2949 0.4645 0.1129; neighbours 1 O at 0.98 Å
H ×2 at 0.2114 0.1808 0.4084; neighbours 1 O at 0.97 Å
H ×2 at 0.2206 0.9012 0.6930; neighbours 1 O at 0.96 Å
H ×2 at 0.4210 0.7389 0.4700; neighbours 1 O at 0.97 Å
H ×2 at 0.2155 0.5742 0.8546; neighbours 1 O at 0.96 Å
O ×2 at 0.6858 0.1645 0.6214; neighbours 1 H at 0.97 Å, 2 Al at 1.91 Å
O ×2 at 0.1653 0.3421 0.4516; neighbours 1 H at 0.97 Å, 2 Al at 1.87 Å
O ×2 at 0.7352 0.5192 0.2405; neighbours 1 H at 0.96 Å, 2 Al at 1.89 Å
O ×2 at 0.2352 0.6440 0.1202; neighbours 1 H at 0.98 Å, 2 Al at 1.89 Å
O ×2 at 0.8194 0.9665 0.2359; neighbours 1 H at 0.96 Å, 2 Al at 1.89 Å
O ×2 at 0.3281 0.1436 0.0686; neighbours 1 H at 0.97 Å, 2 Al at 1.90 Å
Volume 50.6 Å³ per formula unit, formation energy -1.978 eV/atom

# Crystal structures of NaAlH8N4 (±9 kJ/mol)

a) P2_1/c, 256.6 Å³ per formula unit, relative energy 64.4 kJ/mol
   Na: 5 N at 2.36–2.62 Å
   Al: 2 N at 1.97 Å
   H: 0 to 1 H at 0.74 Å
   N: 1 N at 1.10–1.26 Å, 0 to 1 Al at 1.97 Å, 0 to 2 Na at 2.36–2.62 Å
b) P2_1, 147.2 Å³ per formula unit, relative energy 0.0 kJ/mol
   Na: 1 to 2 H at 2.22–2.31 Å, 2 to 3 N at 2.33–3.10 Å
   Al: 1 H at 1.66–1.69 Å, 2 N at 2.01–2.04 Å
   H: 0 to 1 N at 1.02–1.07 Å, 0 to 1 Al at 1.66–1.69 Å, 0 to 2 Na at 2.22–2.31 Å
   N: 0 to 3 H at 1.02–1.07 Å, 1 N at 1.17–1.45 Å, 0 to 2 Al at 2.01–2.04 Å, 0 to 2 Na at 2.33–3.10 Å